# Crystal structures (computed, ±0.05 eV per atom)

### Na14La4Sn4Si9S3O48
Space group P1 (No. 1), 246 atoms in the conventional cell
Cell: a = 9.188 Å, b = 15.781 Å, c = 21.985 Å, α = 89.15 °, β = 89.98 °, γ = 89.97 °
Na: neighbours 5 to 9 O at 2.14–3.05 Å
La: neighbours 7 to 9 O at 2.25–3.39 Å
Si: neighbours 4 O at 1.59–1.69 Å
Sn: neighbours 5 to 6 O at 1.93–2.41 Å
S: neighbours 4 O at 1.45–1.52 Å
O: neighbours 0 to 1 Si at 1.59–1.69 Å, 0 to 4 Na at 2.14–3.05 Å, 0 to 2 La at 2.25–3.39 Å, 0 to 1 S at 1.45–1.52 Å, 0 to 1 Sn at 1.93–2.41 Å
Volume 1062.4 Å³ per formula unit, formation energy -213.74 eV per formula unit

### TmHfCo2
Space group Fm-3m (No. 225), 16 atoms in the conventional cell
Cell: a = 6.434 Å
Tm ×4 at 0.0000 0.0000 0.0000
Hf ×4 at 0.5000 0.5000 0.5000
Co ×8 at 0.7500 0.2500 0.2500
Volume 66.6 Å³ per formula unit, formation energy -1.19 eV per formula unit
Same arrangement of atoms: PaCu2Al, HoTaOs2, SmLuRu2, ErRu2Sn

### Mn5O3F5
Space group Cm (No. 8), 26 atoms in the conventional cell
Cell: a = 10.964 Å, b = 6.253 Å, c = 6.184 Å, β = 123.70 °
Mn ×2 at 0.1378 0.5000 0.3893
Mn ×2 at 0.0143 0.0000 0.9685
Mn ×2 at 0.1096 0.5000 0.8842
Mn ×4 at 0.3655 0.7450 0.3679
O ×4 at 0.1333 0.2823 0.1109
O ×2 at 0.3641 0.5000 0.5869
F ×2 at 0.3834 0.5000 0.1285
F ×2 at 0.3803 0.0000 0.6073
F ×4 at 0.1054 0.2956 0.6413
F ×2 at 0.4045 0.0000 0.1926
Volume 176.4 Å³ per formula unit, formation energy -32.31 eV per formula unit

### NiPtZn2
Space group Imm2 (No. 44), 8 atoms in the conventional cell
Cell: a = 2.776 Å, b = 8.245 Å, c = 4.618 Å
Zn ×4 at 0.0000 0.7449 0.1737
Ni ×2 at 0.5000 0.5000 0.3291
Pt ×2 at 0.5000 0.0000 0.3237
Volume 52.8 Å³ per formula unit, formation energy -1.35 eV per formula unit

### Y9AlGe3S21
Space group R3 (No. 146), 204 atoms in the conventional cell
Cell: a = 16.803 Å, c = 17.301 Å
Y ×9 at 0.6941 0.1749 0.2107
Y ×9 at 0.3644 0.4996 0.2014
Y ×9 at 0.3562 0.4963 0.8802
Y ×9 at 0.3039 0.8336 0.3775
Y ×9 at 0.3063 0.8258 0.0459
Y ×9 at 0.9742 0.1698 0.0352
Al ×3 at 0.3333 0.6667 0.7761
Al ×3 at 0.3333 0.6667 0.2768
Ge ×9 at 0.0002 0.3297 0.2343
Ge ×9 at 0.9963 0.6675 0.0678
S ×9 at 0.2067 0.8838 0.9538
S ×9 at 0.5403 0.5617 0.2864
S ×9 at 0.2020 0.8920 0.2887
S ×9 at 0.1240 0.7764 0.1224
S ×9 at 0.7968 0.1159 0.1210
S ×9 at 0.4629 0.4370 0.1191
S ×9 at 0.8091 0.3522 0.1957
S ×9 at 0.4660 0.6873 0.1992
S ×9 at 0.4597 0.6801 0.8505
S ×9 at 0.1918 0.6478 0.0307
S ×9 at 0.8690 0.9834 0.0314
S ×9 at 0.2051 0.6495 0.3504
S ×9 at 0.9961 0.6600 0.2753
S ×9 at 0.0051 0.3355 0.1086
Volume 705.0 Å³ per formula unit, formation energy -62.93 eV per formula unit
Same arrangement of atoms: Sm9InSi3S21, Sm9AlSi3S21

### RbCr4BiO14
Space group P2_1/c (No. 14), 80 atoms in the conventional cell
Cell: a = 8.668 Å, b = 16.973 Å, c = 8.240 Å, β = 91.90 °
Rb ×4 at 0.5023 0.3777 0.2472
Cr ×4 at 0.2126 0.1840 0.0829
Cr ×4 at 0.7942 0.0582 0.0877
Cr ×4 at 0.7239 0.5526 0.1310
Cr ×4 at 0.7629 0.2038 0.3316
Bi ×4 at 0.0050 0.1246 0.7088
O ×4 at 0.2061 0.1610 0.8857
O ×4 at 0.6192 0.2062 0.4468
O ×4 at 0.1330 0.9956 0.7658
O ×4 at 0.8114 0.5991 0.3017
O ×4 at 0.0901 0.8360 0.5755
O ×4 at 0.2896 0.8547 0.8383
O ×4 at 0.4592 0.0500 0.3556
O ×4 at 0.9261 0.7560 0.8733
O ×4 at 0.7679 0.8977 0.4688
O ×4 at 0.9287 0.0829 0.9607
O ×4 at 0.1988 0.7956 0.2288
O ×4 at 0.7911 0.4623 0.1287
O ×4 at 0.6579 0.0121 0.9939
O ×4 at 0.3748 0.2772 0.6286
Volume 302.9 Å³ per formula unit, formation energy -32.87 eV per formula unit

### NiH
Space group Fm-3m (No. 225), 8 atoms in the conventional cell
Cell: a = 3.697 Å
Ni ×4 at 0.0000 0.0000 0.5000
H ×4 at 0.0000 0.5000 0.5000
Volume 12.6 Å³ per formula unit, formation energy -0.05 eV per formula unit
Same arrangement of atoms: RbF, NaBr, ZnTe, SeS

### LiFe8O12
Space group P1 (No. 1), 42 atoms in the conventional cell
Cell: a = 5.893 Å, b = 5.902 Å, c = 13.174 Å, α = 102.74 °, β = 102.87 °, γ = 90.04 °
Li ×1 at 0.5454 0.7931 0.5843
Li ×1 at 0.5451 0.2899 0.0813
Fe ×1 at 0.0054 0.9924 0.0012
Fe ×1 at 0.2117 0.4501 0.9203
Fe ×1 at 0.7067 0.4526 0.9201
Fe ×1 at 0.4141 0.9200 0.8353
Fe ×1 at 0.8627 0.6253 0.7474
Fe ×1 at 0.8614 0.1218 0.7479
Fe ×1 at 0.3225 0.3315 0.6636
Fe ×1 at 0.0367 0.7932 0.5843
Fe ×1 at 0.7541 0.2525 0.5030
Fe ×1 at 0.2175 0.4613 0.4204
Fe ×1 at 0.2167 0.9609 0.4191
Fe ×1 at 0.6655 0.6655 0.3328
Fe ×1 at 0.3768 0.1313 0.2455
Fe ×1 at 0.8735 0.1321 0.2463
Fe ×1 at 0.0847 0.5896 0.1649
Fe ×1 at 0.5471 0.7861 0.0816
O ×1 at 0.4500 0.2219 0.9168
O ×1 at 0.4495 0.7036 0.9227
O ×1 at 0.9665 0.2079 0.9121
O ×1 at 0.9608 0.6891 0.9103
O ×1 at 0.1095 0.3783 0.7567
O ×1 at 0.6334 0.3736 0.7480
O ×1 at 0.6421 0.8766 0.7553
O ×1 at 0.1095 0.8726 0.7470
O ×1 at 0.8068 0.5675 0.5945
O ×1 at 0.8069 0.0282 0.5947
O ×1 at 0.2769 0.5467 0.5762
O ×1 at 0.2768 0.0304 0.5758
O ×1 at 0.4382 0.7078 0.4134
O ×1 at 0.9745 0.7109 0.4199
O ×1 at 0.9806 0.2038 0.4045
O ×1 at 0.4340 0.2047 0.4063
O ×1 at 0.1292 0.8953 0.2545
O ×1 at 0.1284 0.3662 0.2519
O ×1 at 0.6242 0.8892 0.2461
O ×1 at 0.6276 0.3588 0.2514
O ×1 at 0.7891 0.0338 0.0890
O ×1 at 0.3064 0.0332 0.0905
O ×1 at 0.2989 0.5480 0.0777
O ×1 at 0.7826 0.5530 0.0851
Volume 217.5 Å³ per formula unit, formation energy -36.53 eV per formula unit


# Crystal structure (±0.03 eV/atom)

### Li2Mn3B4O12
Space group Pc (No. 7), 42 atoms in the conventional cell
Cell: a = 4.909 Å, b = 8.898 Å, c = 10.469 Å, β = 100.84 °
Li ×2; neighbours 4 O at 1.94–2.17 Å
Li ×2; neighbours 5 O at 1.89–2.27 Å
Mn ×2; neighbours 6 O at 1.81–2.01 Å
Mn ×2; neighbours 5 O at 1.86–2.05 Å
Mn ×2; neighbours 6 O at 1.87–2.37 Å
B ×2; neighbours 3 O at 1.34–1.39 Å
B ×2; neighbours 3 O at 1.36–1.41 Å
B ×2; neighbours 3 O at 1.35–1.41 Å
B ×2; neighbours 3 O at 1.36–1.39 Å
O ×2; neighbours 1 B at 1.37 Å, 1 Mn at 1.81 Å
O ×2; neighbours 1 B at 1.35 Å, 1 Mn at 1.91 Å, 1 Li at 1.96 Å
O ×2; neighbours 1 B at 1.41 Å, 2 Mn at 1.87–2.37 Å, 1 Li at 2.03 Å
O ×2; neighbours 1 B at 1.36 Å, 1 Li at 1.89 Å, 1 Mn at 1.90 Å
O ×2; neighbours 1 B at 1.39 Å, 2 Mn at 1.86–2.10 Å
O ×2; neighbours 1 B at 1.37 Å, 1 Mn at 1.94 Å, 1 Li at 1.98 Å
O ×2; neighbours 1 B at 1.38 Å, 1 Mn at 1.85 Å, 1 Li at 1.94 Å
O ×2; neighbours 1 B at 1.39 Å, 2 Mn at 1.99–2.05 Å, 1 Li at 2.27 Å
O ×2; neighbours 1 B at 1.37 Å, 1 Mn at 1.89 Å, 2 Li at 2.12–2.17 Å
O ×2; neighbours 1 B at 1.41 Å, 2 Mn at 1.93–1.99 Å
O ×2; neighbours 1 B at 1.36 Å, 1 Mn at 1.87 Å, 1 Li at 2.03 Å
O ×2; neighbours 1 B at 1.34 Å, 2 Mn at 2.01–2.03 Å
Volume 224.5 Å³ per formula unit, formation energy -2.308 eV/atom